Crystal structures (calculated, ±0.7 kcal/mol per atom)

HoAs2O2
Space group P1 (No. 1), 20 atoms in the conventional cell
Cell: a = 6.919 Å, b = 7.887 Å, c = 8.089 Å, α = 75.03 °, β = 65.34 °, γ = 65.48 °
Ho ×1 at 0.8737 0.2395 0.2831
Ho ×1 at 0.3502 0.8341 0.7139
Ho ×1 at 0.8061 0.2690 0.7462
Ho ×1 at 0.8978 0.7555 0.2045
As ×1 at 0.8429 0.7028 0.6148
As ×1 at 0.2262 0.4059 0.3662
As ×1 at 0.3538 0.8711 0.0830
As ×1 at 0.5522 0.1457 0.1973
As ×1 at 0.8450 0.8580 0.8313
As ×1 at 0.3403 0.1961 0.0143
As ×1 at 0.4449 0.6975 0.3539
As ×1 at 0.3136 0.3374 0.6523
O ×1 at 0.6354 0.5741 0.7328
O ×1 at 0.0375 0.2715 0.4531
O ×1 at 0.0524 0.9324 0.2391
O ×1 at 0.7589 0.2566 0.0460
O ×1 at 0.0964 0.7245 0.9163
O ×1 at 0.2114 0.1410 0.7228
O ×1 at 0.7434 0.5492 0.2616
O ×1 at 0.6181 0.2380 0.5673
Volume 90.8 Å³ per formula unit, formation energy −203 kcal/mol

---

Ba3BP3O12
Space group Ibca (No. 73), 152 atoms in the conventional cell
Cell: a = 7.046 Å, b = 14.229 Å, c = 22.171 Å
Ba ×8 at 0.2500 0.0673 0.0000
Ba ×16 at 0.3504 0.8866 0.8240
B ×8 at 0.0000 0.7500 0.9166
P ×16 at 0.6618 0.1228 0.3401
P ×8 at 0.2500 0.8223 0.0000
O ×16 at 0.2278 0.9485 0.6220
O ×16 at 0.0027 0.3358 0.1179
O ×16 at 0.3281 0.2491 0.9536
O ×16 at 0.4494 0.0744 0.7903
O ×16 at 0.2917 0.2002 0.1821
O ×16 at 0.4021 0.3825 0.0283
Volume 277.9 Å³ per formula unit, formation energy −1359 kcal/mol

---

Crystal structures (±5 kJ/mol per atom)

### Ba4Sr2Co4Nd2O15
Space group Cc (No. 9), 108 atoms in the conventional cell
Cell: a = 11.582 Å, b = 19.972 Å, c = 6.799 Å, β = 90.11 °
Ba ×4 at 0.5005 0.3232 0.3321
Ba ×4 at 0.2603 0.0876 0.3283
Ba ×4 at 0.7363 0.0864 0.3364
Ba ×4 at 0.4995 0.1661 0.0236
Sr ×4 at 0.0004 0.0001 0.4950
Sr ×4 at 0.7118 0.2374 0.6742
Nd ×4 at 0.4994 0.0237 0.6714
Nd ×4 at 0.2850 0.2374 0.6691
Co ×4 at 0.5005 0.1659 0.4923
Co ×4 at 0.4986 0.3248 0.8358
Co ×4 at 0.2603 0.0880 0.8327
Co ×4 at 0.7396 0.0887 0.8401
O ×4 at 0.6329 0.6970 0.4837
O ×4 at 0.6334 0.9682 0.4725
O ×4 at 0.2320 0.8352 0.4612
O ×4 at 0.7728 0.8377 0.4854
O ×4 at 0.3684 0.6955 0.4669
O ×4 at 0.3662 0.9686 0.4670
O ×4 at 0.5000 0.0846 0.3393
O ×4 at 0.6203 0.2063 0.3342
O ×4 at 0.3798 0.2064 0.3451
O ×4 at 0.5120 0.5929 0.2307
O ×4 at 0.8581 0.9573 0.2353
O ×4 at 0.1403 0.9577 0.2342
O ×4 at 0.4942 0.2479 0.6630
O ×4 at 0.3770 0.1243 0.6589
O ×4 at 0.6204 0.1215 0.6658
Volume 393.2 Å³ per formula unit, formation energy -6720 kJ/mol

---

### CeNiAl4
Space group Cmcm (No. 63), 24 atoms in the conventional cell
Cell: a = 4.121 Å, b = 15.717 Å, c = 6.576 Å
Ce ×4 at 0.0000 0.8863 0.2500
Al ×4 at 0.5000 0.0000 0.5000
Al ×4 at 0.0000 0.9216 0.7500
Al ×8 at 0.5000 0.8091 0.5530
Ni ×4 at 0.5000 0.7248 0.2500
Volume 106.5 Å³ per formula unit, formation energy -346 kJ/mol

---

### K2LaTa6Br15O3
Space group P-31c (No. 163), 54 atoms in the conventional cell
Cell: a = 9.435 Å, c = 17.523 Å
K ×4 at 0.6667 0.3333 0.5374
La ×2 at 0.3333 0.6667 0.7500
Ta ×12 at 0.1736 0.1903 0.6841
Br ×6 at 0.4301 0.2151 0.7500
Br ×12 at 0.9800 0.2054 0.5827
Br ×12 at 0.4000 0.4701 0.6118
O ×6 at 0.6359 0.8179 0.7500
Volume 675.4 Å³ per formula unit, formation energy -4347 kJ/mol
Same arrangement of atoms: Rb2LaTa6Br15O3, Rb2CeTa6Br15O3